Relaxed crystal structure (calculated, machine-learned potential, ±0.03 eV/atom)

### SiO2
Space group Fm-3m (No. 225), 288 atoms in the conventional cell
Cell: a = 19.018 Å
Si ×96 at 0.8093 0.6907 0.5808; neighbours 4 O at 1.60–1.62 Å
O ×48 at 0.2500 0.5862 0.7500; neighbours 2 Si at 1.60 Å
O ×96 at 0.6201 0.7829 0.6201; neighbours 2 Si at 1.62 Å
O ×48 at 0.3260 0.5000 0.1740; neighbours 2 Si at 1.60 Å
Volume 71.7 Å³ per formula unit, formation energy -3.128 eV/atom